# Relaxed crystal structures (computed, from a machine-learned potential, ±1.2 kcal/mol per atom)

NbCo3
Space group P-3m1 (No. 164), 24 atoms in the conventional cell
Cell: a = 4.711 Å, c = 15.410 Å
Nb ×2; neighbours 12 Co at 2.75–2.81 Å, 4 Nb at 2.84–2.91 Å
Nb ×2; neighbours 15 Co at 2.68–2.89 Å, 1 Nb at 2.95 Å
Nb ×2; neighbours 12 Co at 2.76–2.80 Å, 4 Nb at 2.91–2.95 Å
Co ×6; neighbours 7 Co at 2.30–2.81 Å, 5 Nb at 2.77–2.81 Å
Co ×3; neighbours 10 Co at 2.35–2.71 Å, 2 Nb at 2.68 Å
Co ×3; neighbours 6 Co at 2.36–2.40 Å, 6 Nb at 2.75–2.80 Å
Co ×2; neighbours 9 Co at 2.34–2.78 Å, 3 Nb at 2.75 Å
Co ×2; neighbours 6 Co at 2.38–2.40 Å, 6 Nb at 2.76 Å
Co ×2; neighbours 13 Co at 2.66–2.81 Å, 3 Nb at 2.89 Å
Volume 49.4 Å³ per formula unit, formation energy -10 kcal/mol

LiMnPO5
Space group P2_1/c (No. 14), 32 atoms in the conventional cell
Cell: a = 4.887 Å, b = 10.020 Å, c = 7.077 Å, β = 112.23 °
Li ×4; neighbours 6 O at 2.00–2.32 Å
Mn ×4; neighbours 6 O at 1.81–1.96 Å, 1 Mn at 2.78 Å
P ×4; neighbours 4 O at 1.51–1.54 Å
O ×4; neighbours 1 P at 1.51 Å, 1 Mn at 1.87 Å, 1 Li at 2.32 Å
O ×4; neighbours 1 P at 1.54 Å, 1 Mn at 1.96 Å, 1 Li at 2.13 Å
O ×4; neighbours 2 Mn at 1.81–1.84 Å, 2 Li at 2.00–2.12 Å
O ×4; neighbours 1 P at 1.54 Å, 1 Mn at 1.91 Å, 1 Li at 2.05 Å
O ×4; neighbours 1 P at 1.52 Å, 1 Mn at 1.94 Å, 1 Li at 2.15 Å
Volume 80.2 Å³ per formula unit, formation energy -422 kcal/mol

CsMo4P7O28
Space group P-1 (No. 2), 80 atoms in the conventional cell
Cell: a = 9.350 Å, b = 10.690 Å, c = 12.496 Å, α = 94.79 °, β = 102.30 °, γ = 103.11 °
Cs ×2; neighbours 14 O at 3.05–3.99 Å
Mo ×2; neighbours 6 O at 1.65–2.20 Å
Mo ×2; neighbours 6 O at 1.66–2.13 Å
Mo ×2; neighbours 6 O at 1.67–2.13 Å
Mo ×2; neighbours 6 O at 1.65–2.21 Å
P ×2; neighbours 4 O at 1.49–1.60 Å
P ×2; neighbours 4 O at 1.49–1.60 Å
P ×2; neighbours 4 O at 1.49–1.59 Å
P ×2; neighbours 4 O at 1.51–1.59 Å
P ×2; neighbours 4 O at 1.49–1.61 Å
P ×2; neighbours 4 O at 1.49–1.60 Å
P ×2; neighbours 4 O at 1.51–1.59 Å
O ×2; neighbours 2 P at 1.58–1.60 Å
O ×2; neighbours 1 P at 1.49 Å, 1 Mo at 2.20 Å, 1 Cs at 3.24 Å
O ×2; neighbours 1 P at 1.49 Å, 1 Mo at 2.21 Å, 1 Cs at 3.35 Å
O ×2; neighbours 1 P at 1.52 Å, 1 Mo at 2.04 Å, 1 Cs at 3.34 Å
O ×2; neighbours 1 P at 1.52 Å, 1 Mo at 2.00 Å
O ×2; neighbours 1 P at 1.51 Å, 1 Mo at 2.01 Å
O ×2; neighbours 2 P at 1.59 Å
O ×2; neighbours 1 P at 1.51 Å, 1 Mo at 2.01 Å, 1 Cs at 3.47 Å
O ×2; neighbours 1 P at 1.51 Å, 1 Mo at 2.02 Å
O ×2; neighbours 1 P at 1.51 Å, 1 Mo at 2.01 Å, 1 Cs at 3.57 Å
O ×2; neighbours 1 P at 1.49 Å, 1 Mo at 2.13 Å
O ×2; neighbours 1 Mo at 1.67 Å, 1 Cs at 3.05 Å
O ×2; neighbours 1 P at 1.49 Å, 1 Mo at 2.00 Å, 1 Cs at 3.99 Å
O ×2; neighbours 1 Mo at 1.65 Å
O ×2; neighbours 1 P at 1.51 Å, 1 Mo at 2.01 Å, 1 Cs at 3.96 Å
O ×2; neighbours 1 P at 1.51 Å, 1 Mo at 2.02 Å
O ×2; neighbours 2 P at 1.59–1.61 Å, 1 Cs at 3.50 Å
O ×2; neighbours 1 P at 1.53 Å, 1 Mo at 2.02 Å
O ×2; neighbours 1 P at 1.53 Å, 1 Mo at 2.02 Å, 1 Cs at 3.19 Å
O ×2; neighbours 1 Mo at 1.65 Å
O ×2; neighbours 1 P at 1.49 Å, 1 Mo at 2.13 Å
O ×2; neighbours 1 P at 1.51 Å, 1 Mo at 2.00 Å
O ×2; neighbours 1 Mo at 1.66 Å, 1 Cs at 3.75 Å
O ×2; neighbours 2 P at 1.59 Å
O ×2; neighbours 1 P at 1.49 Å, 1 Mo at 2.04 Å, 1 Cs at 3.26 Å
O ×2; neighbours 1 P at 1.52 Å, 1 Mo at 2.04 Å, 1 Cs at 3.18 Å
O ×2; neighbours 1 P at 1.51 Å, 1 Mo at 2.01 Å, 1 Cs at 3.77 Å
O ×2; neighbours 1 P at 1.51 Å, 1 Mo at 2.04 Å
Volume 588.6 Å³ per formula unit, formation energy -2139 kcal/mol

CuSi4P3
Space group R3m (No. 160), 24 atoms in the conventional cell
Cell: a = 3.776 Å, c = 35.746 Å
Cu ×3; neighbours 3 P at 2.23 Å, 1 Si at 2.36 Å
Si ×3; neighbours 3 Si at 2.31 Å, 1 P at 2.33 Å
Si ×3; neighbours 4 P at 2.25–2.29 Å
Si ×3; neighbours 4 P at 2.15–2.35 Å
Si ×3; neighbours 3 Si at 2.31 Å, 1 Cu at 2.36 Å
P ×3; neighbours 4 Si at 2.29–2.33 Å
P ×3; neighbours 4 Si at 2.25–2.35 Å
P ×3; neighbours 1 Si at 2.15 Å, 3 Cu at 2.23 Å
Volume 147.1 Å³ per formula unit, formation energy 19 kcal/mol

RbK2SmV2O8
Space group P-3m1 (No. 164), 14 atoms in the conventional cell
Cell: a = 5.978 Å, c = 7.636 Å
K ×2; neighbours 10 O at 2.57–3.23 Å
Rb ×1; neighbours 12 O at 3.04–3.46 Å
Sm ×1; neighbours 6 O at 2.29 Å
V ×2; neighbours 4 O at 1.65–1.74 Å
O ×2; neighbours 1 V at 1.65 Å, 1 K at 2.57 Å, 3 Rb at 3.46 Å
O ×6; neighbours 1 V at 1.74 Å, 1 Sm at 2.29 Å, 3 K at 2.99–3.23 Å, 1 Rb at 3.04 Å
Volume 236.3 Å³ per formula unit, formation energy -875 kcal/mol

MgFe4O8
Space group Pm (No. 6), 13 atoms in the conventional cell
Cell: a = 5.002 Å, b = 2.913 Å, c = 9.380 Å, β = 91.09 °
Mg ×1; neighbours 6 O at 1.92–2.30 Å
Fe ×1; neighbours 6 O at 1.84–1.89 Å
Fe ×1; neighbours 6 O at 1.89–2.11 Å
Fe ×1; neighbours 6 O at 1.96–2.05 Å
Fe ×1; neighbours 6 O at 1.95–2.10 Å
O ×1; neighbours 3 Fe at 1.89–1.98 Å, 1 Mg at 2.20 Å
O ×1; neighbours 3 Fe at 1.84–1.95 Å
O ×1; neighbours 3 Fe at 1.89–2.02 Å
O ×1; neighbours 3 Fe at 1.99–2.02 Å, 2 Mg at 2.30 Å
O ×1; neighbours 3 Fe at 1.87–1.96 Å
O ×1; neighbours 1 Mg at 1.92 Å, 3 Fe at 1.98–2.03 Å
O ×1; neighbours 3 Fe at 1.89–2.05 Å
O ×1; neighbours 2 Mg at 1.99 Å, 3 Fe at 2.10 Å
Volume 136.7 Å³ per formula unit, formation energy -489 kcal/mol

BaCu2As2O8
Space group P2_1/c (No. 14), 26 atoms in the conventional cell
Cell: a = 4.703 Å, b = 8.568 Å, c = 9.858 Å, β = 115.36 °
Ba ×2; neighbours 10 O at 2.74–3.52 Å
Cu ×4; neighbours 5 O at 1.94–2.23 Å
As ×4; neighbours 4 O at 1.68–1.70 Å
O ×4; neighbours 1 As at 1.68 Å, 2 Cu at 1.98–2.23 Å, 1 Ba at 3.52 Å
O ×4; neighbours 1 As at 1.69 Å, 1 Cu at 1.96 Å, 1 Ba at 2.74 Å
O ×4; neighbours 1 As at 1.69 Å, 1 Cu at 1.94 Å, 1 Ba at 2.77 Å
O ×4; neighbours 1 As at 1.70 Å, 1 Cu at 1.95 Å, 2 Ba at 2.83–2.88 Å
Volume 179.5 Å³ per formula unit, formation energy -513 kcal/mol

CoSi7N10
Space group Pc (No. 7), 36 atoms in the conventional cell
Cell: a = 6.624 Å, b = 6.837 Å, c = 9.620 Å, β = 104.76 °
Co ×2; neighbours 4 N at 2.07–2.22 Å
Si ×2; neighbours 4 N at 1.69–1.84 Å, 1 Si at 2.56 Å
Si ×2; neighbours 4 N at 1.68–1.79 Å, 1 Si at 2.56 Å
Si ×2; neighbours 4 N at 1.71–1.74 Å
Si ×2; neighbours 4 N at 1.69–1.74 Å
Si ×2; neighbours 4 N at 1.70–1.78 Å
Si ×2; neighbours 4 N at 1.70–1.73 Å
Si ×2; neighbours 4 N at 1.70–1.72 Å
N ×2; neighbours 2 Si at 1.69 Å, 1 Co at 2.22 Å
N ×2; neighbours 3 Si at 1.69–1.74 Å
N ×2; neighbours 3 Si at 1.73–1.84 Å, 1 Co at 2.22 Å
N ×2; neighbours 2 Si at 1.68–1.71 Å, 1 Co at 2.07 Å
N ×2; neighbours 3 Si at 1.70–1.74 Å
N ×2; neighbours 3 Si at 1.70–1.73 Å
N ×2; neighbours 3 Si at 1.74–1.78 Å, 1 Co at 2.22 Å
N ×2; neighbours 3 Si at 1.71–1.73 Å
N ×2; neighbours 3 Si at 1.71–1.73 Å
N ×2; neighbours 3 Si at 1.71 Å
Volume 210.7 Å³ per formula unit, formation energy -389 kcal/mol